## X2ReC2 (Pnma), X = Sm, Gd, Tb, Dy, Ho, Er, Tm and Lu (computed, ±0.05 eV per atom)

compound,a (Å),b (Å),c (Å),volume per formula unit (Å³),X–C distance (Å),energy of formation (eV per formula unit)
Sm2ReC2,6.575,5.218,9.992,85.7,2.55,-2.03
Gd2ReC2,6.564,5.163,9.928,84.1,2.53,-2.14
Tb2ReC2,6.536,5.114,9.851,82.3,2.51,-2.35
Dy2ReC2,6.511,5.076,9.800,81.0,2.49,-2.46
Ho2ReC2,6.491,5.047,9.759,79.9,2.48,-2.56
Er2ReC2,6.476,5.019,9.716,79.0,2.47,-2.66
Tm2ReC2,6.457,4.993,9.678,78.0,2.45,-2.64
Lu2ReC2,6.428,4.948,9.618,76.5,2.43,-2.64


## Crystal structure (±1.2 kcal/mol per atom)

Re2C3N6
Space group C2/m (No. 12), 22 atoms in the conventional cell
Cell: a = 16.635 Å, b = 2.875 Å, c = 5.512 Å, β = 96.04 °
Re ×4 at 0.1819 0.0000 0.9074; neighbours 6 N at 1.92–2.16 Å, 2 Re at 2.78 Å
C ×4 at 0.3230 0.0000 0.5900; neighbours 2 N at 1.21–1.25 Å
C ×2 at 0.0000 0.0000 0.0000; neighbours 2 N at 1.21 Å
N ×4 at 0.1644 0.5000 0.6228; neighbours 1 C at 1.21 Å, 2 Re at 2.13 Å
N ×4 at 0.1966 0.5000 0.1966; neighbours 1 C at 1.25 Å, 3 Re at 2.14–2.16 Å
N ×4 at 0.0687 0.0000 0.9455; neighbours 1 C at 1.21 Å, 1 Re at 1.92 Å
Volume 131.0 Å³ per formula unit, formation energy 132 kcal/mol


## Crystal structures (±5 kJ/mol per atom)

Tb2Re2Si2C
Space group C2/m (No. 12), 14 atoms in the conventional cell
Cell: a = 10.860 Å, b = 3.979 Å, c = 6.890 Å, β = 127.34 °
Tb ×4 at 0.0724 0.5000 0.2986
Re ×4 at 0.7082 0.5000 0.0918
Si ×4 at 0.1408 0.0000 0.6803
C ×2 at 0.0000 0.0000 0.0000
Volume 118.4 Å³ per formula unit, formation energy -435 kJ/mol

Tb12Re5C15
Space group P-62m (No. 189), 32 atoms in the conventional cell
Cell: a = 10.705 Å, c = 5.080 Å
Tb ×6 at 0.5429 0.7292 0.5000
Tb ×3 at 0.0000 0.5752 0.0000
Tb ×3 at 0.0000 0.2046 0.0000
Re ×3 at 0.0000 0.8484 0.5000
Re ×2 at 0.3333 0.6667 0.0000
C ×6 at 0.5322 0.7223 0.0000
C ×3 at 0.0000 0.6676 0.5000
C ×3 at 0.0000 0.5415 0.5000
C ×3 at 0.0000 0.2153 0.5000
Volume 504.2 Å³ per formula unit, formation energy -1356 kJ/mol
Same arrangement of atoms: Y12Re5C15, Ce12Re5C15, Dy12Re5C15, Er12Re5C15

Tm2ReC2
Space group Pnma (No. 62), 20 atoms in the conventional cell
Cell: a = 6.457 Å, b = 4.993 Å, c = 9.678 Å
Tm ×4 at 0.3217 0.2500 0.4428
Tm ×4 at 0.9633 0.2500 0.7180
Re ×4 at 0.7838 0.2500 0.3702
C ×4 at 0.5514 0.2500 0.2404
C ×4 at 0.1723 0.2500 0.9450
Volume 78.0 Å³ per formula unit, formation energy -255 kJ/mol


## Re2C3N6 polymorphs (±7 meV/atom)

1) C2/m, 131.0 Å³ per formula unit, energy above the lowest 76 meV/atom; a = 16.635 Å, b = 2.875 Å, c = 5.512 Å, β = 96.0 °
   Re (0.182, 0.000, 0.907): 6 N at 1.92–2.16 Å, 2 Re at 2.78 Å
   C (0.323, 0.000, 0.590): 2 N at 1.21–1.25 Å
   C (0.000, 0.000, 0.000): 2 N at 1.21 Å
   N (0.164, 0.500, 0.623): 1 C at 1.21 Å, 2 Re at 2.13 Å
   N (0.197, 0.500, 0.197): 1 C at 1.25 Å, 3 Re at 2.14–2.16 Å
   N (0.069, 0.000, 0.946): 1 C at 1.21 Å, 1 Re at 1.92 Å
2) C2/c, 112.1 Å³ per formula unit, energy above the lowest 0 meV/atom; a = 9.193 Å, b = 4.852 Å, c = 10.617 Å, β = 108.7 °
   Re (0.570, 0.257, 0.002): 6 N at 2.04–2.17 Å, 2 Re at 2.67–2.80 Å
   C (0.668, 0.579, 0.265): 2 N at 1.23 Å
   C (0.000, 0.581, 0.250): 2 N at 1.22 Å
   N (0.619, 0.567, 0.144): 1 C at 1.23 Å, 2 Re at 2.07–2.10 Å
   N (0.973, 0.577, 0.129): 1 C at 1.22 Å, 2 Re at 2.04–2.09 Å
   N (0.786, 0.104, 0.112): 1 C at 1.24 Å, 2 Re at 2.09–2.17 Å


## ReC polymorphs (±0.3 kcal/mol)

A) R3m, 23.4 Å³ per formula unit, energy above the lowest 22.4 kcal/mol; a = 2.989 Å, c = 9.084 Å
   Re (0.000, 0.000, 0.017): 4 C at 1.97–2.03 Å, 12 Re at 2.99–3.49 Å
   C (0.000, 0.000, 0.233): 4 Re at 1.97–2.03 Å
B) P-6m2, 19.8 Å³ per formula unit, energy above the lowest 0.0 kcal/mol; a = 2.860 Å, c = 2.800 Å
   Re (0.333, 0.667, 0.000): 6 C at 2.16 Å, 8 Re at 2.80–2.86 Å
   C (0.000, 0.000, 0.500): 6 Re at 2.16 Å
C) P6_3/mmc, 20.0 Å³ per formula unit, energy above the lowest 16.6 kcal/mol; a = 2.880 Å, c = 11.140 Å
   Re (0.667, 0.333, 0.374): 6 C at 2.16–2.18 Å, 10 Re at 2.76–3.27 Å
   C (0.000, 0.000, 0.000): 6 Re at 2.18 Å
   C (0.667, 0.333, 0.750): 6 Re at 2.16 Å


## M2Re2Si2C (C2/m), M = Pr, Nd, Sm, Tb, Dy, Ho and Er (±1.2 kcal/mol per atom)

| compound | a (Å) | b (Å) | c (Å) | β (°) | volume per formula unit (Å³) | M–C distance (Å) | formation energy from the elements (kcal/mol) |
| --- | --- | --- | --- | --- | --- | --- | --- |
| Pr2Re2Si2C | 11.048 | 4.058 | 7.110 | 128.1 | 125.5 | 2.69 | −98 |
| Nd2Re2Si2C | 11.002 | 4.039 | 7.071 | 127.8 | 124.1 | 2.67 | −100 |
| Sm2Re2Si2C | 10.929 | 4.013 | 6.995 | 127.6 | 121.5 | 2.65 | −102 |
| Tb2Re2Si2C | 10.860 | 3.979 | 6.890 | 127.3 | 118.4 | 2.62 | −104 |
| Dy2Re2Si2C | 10.835 | 3.975 | 6.858 | 127.3 | 117.4 | 2.61 | −105 |
| Ho2Re2Si2C | 10.816 | 3.964 | 6.828 | 127.3 | 116.5 | 2.60 | −105 |
| Er2Re2Si2C | 10.796 | 3.956 | 6.800 | 127.2 | 115.7 | 2.59 | −105 |